Isostructural RBi, R = La, Ce, Pr, Gd, Dy, Ho, Er and Lu, Fm-3m (No. 225) (computed, ±5 kJ/mol per atom)

| compound | a (Å) | volume per formula unit (Å³) | R–Bi distance (Å) | formation energy from the elements (kJ/mol) |
| --- | --- | --- | --- | --- |
| LaBi | 6.561 | 70.6 | 3.28 | -241 |
| CeBi | 6.493 | 68.4 | 3.25 | -234 |
| PrBi | 6.425 | 66.3 | 3.21 | -237 |
| GdBi | 6.287 | 62.1 | 3.14 | -219 |
| DyBi | 6.235 | 60.6 | 3.12 | -216 |
| HoBi | 6.216 | 60.0 | 3.11 | -213 |
| ErBi | 6.194 | 59.4 | 3.10 | -208 |
| LuBi | 6.129 | 57.6 | 3.06 | -189 |

Isostructural TCO4, T = La, Sm, Gd, Dy, Ho and Er, P-6 (No. 174) (±3 kJ/mol per atom)

compound	a (Å)	c (Å)	volume per formula unit (Å³)	T–O distance (Å)	formation energy (kJ/mol)
LaCO4	12.800	9.740	76.8	2.49	-1344
SmCO4	12.235	9.567	68.9	2.38	-1335
GdCO4	12.149	9.504	67.5	2.36	-1339
DyCO4	12.026	9.441	65.7	2.33	-1344
HoCO4	11.986	9.405	65.0	2.32	-1344
ErCO4	11.947	9.377	64.4	2.32	-1347

Isostructural GCd2, G = Sm, Gd, Tb, Dy, Ho, Er, Tm and Lu, P6/mmm (No. 191) (±5 kJ/mol per atom)

| compound | a (Å) | c (Å) | volume per formula unit (Å³) | G–Cd distance (Å) | formation energy from the elements (kJ/mol) |
| --- | --- | --- | --- | --- | --- |
| SmCd2 | 4.974 | 3.397 | 72.8 | 3.34 | -112 |
| GdCd2 | 4.926 | 3.422 | 71.9 | 3.32 | -108 |
| TbCd2 | 4.907 | 3.414 | 71.2 | 3.31 | -106 |
| DyCd2 | 4.890 | 3.414 | 70.7 | 3.30 | -106 |
| HoCd2 | 4.873 | 3.410 | 70.1 | 3.29 | -105 |
| ErCd2 | 4.862 | 3.399 | 69.6 | 3.28 | -102 |
| TmCd2 | 4.857 | 3.395 | 69.4 | 3.28 | -100 |
| LuCd2 | 4.834 | 3.372 | 68.2 | 3.26 | -85 |

Isostructural ZCdHg2, Z = Ce, Nd, Sm, Eu, Gd, Tb and Dy, Fm-3m (No. 225) (±1.2 kcal/mol per atom)

compound,a (Å),volume per formula unit (Å³),Z–Hg distance (Å),formation energy (kcal/mol)
CeCdHg2,7.233,94.6,3.13,-50
NdCdHg2,7.170,92.2,3.10,-50
SmCdHg2,7.131,90.7,3.09,-50
EuCdHg2,7.292,96.9,3.16,-44
GdCdHg2,7.091,89.1,3.07,-47
TbCdHg2,7.068,88.3,3.06,-47
DyCdHg2,7.051,87.6,3.05,-47